Relaxed crystal structures (computed, ±0.03 eV per atom)

### Li2Mn3F8
Space group R-3m (No. 166), 39 atoms in the conventional cell
Cell: a = 6.277 Å, c = 15.253 Å
Li ×6 at 0.0000 0.0000 0.8921; neighbours 3 F at 1.90 Å
Mn ×9 at 0.3333 0.1667 0.6667; neighbours 6 F at 2.08–2.12 Å
F ×18 at 0.1654 0.8346 0.7390; neighbours 1 Li at 1.90 Å, 2 Mn at 2.12 Å
F ×6 at 0.0000 0.0000 0.5991; neighbours 3 Mn at 2.08 Å
Volume 173.5 Å³ per formula unit, formation energy -38.28 eV per formula unit

### Li3MnF6
Space group P2_1/c (No. 14), 40 atoms in the conventional cell
Cell: a = 8.376 Å, b = 6.031 Å, c = 8.427 Å, β = 96.71 °
Li ×4 at 0.3943 0.0459 0.6306; neighbours 5 F at 1.89–2.32 Å
Li ×4 at 0.2211 0.6620 0.7361; neighbours 4 F at 1.87–1.98 Å
Li ×4 at 0.1191 0.0614 0.9043; neighbours 5 F at 1.89–2.15 Å
Mn ×2 at 0.5000 0.0000 0.0000; neighbours 6 F at 1.83–2.17 Å
Mn ×2 at 0.0000 0.5000 0.0000; neighbours 6 F at 1.84–2.07 Å
F ×4 at 0.3889 0.4809 0.6782; neighbours 1 Mn at 1.86 Å, 2 Li at 1.89–2.32 Å
F ×4 at 0.3006 0.5443 0.3137; neighbours 3 Li at 1.89–1.98 Å, 1 Mn at 2.17 Å
F ×4 at 0.4835 0.8013 0.5130; neighbours 1 Mn at 1.83 Å, 2 Li at 1.91–1.97 Å
F ×4 at 0.1935 0.3458 0.0165; neighbours 1 Mn at 1.86 Å, 2 Li at 1.95–2.02 Å
F ×4 at 0.1053 0.6913 0.5342; neighbours 3 Li at 1.87–2.15 Å, 1 Mn at 2.07 Å
F ×4 at 0.0225 0.5310 0.7869; neighbours 1 Mn at 1.84 Å, 2 Li at 1.89–1.93 Å
Volume 105.7 Å³ per formula unit, formation energy -29.92 eV per formula unit

### LiMnF4
Space group Imma (No. 74), 24 atoms in the conventional cell
Cell: a = 6.130 Å, b = 6.318 Å, c = 6.913 Å
Li ×4 at 0.5000 0.2500 0.3710; neighbours 4 F at 1.83–1.89 Å
Mn ×4 at 0.0000 0.2500 0.6826; neighbours 6 F at 1.80–2.11 Å
F ×8 at 0.7929 0.7500 0.0742; neighbours 1 Li at 1.89 Å, 2 Mn at 1.95–2.11 Å
F ×8 at 0.5000 0.0348 0.1933; neighbours 1 Mn at 1.80 Å, 1 Li at 1.83 Å
Volume 66.9 Å³ per formula unit, formation energy -17.12 eV per formula unit

### Li3Mn2F7
Space group P2_1/c (No. 14), 48 atoms in the conventional cell
Cell: a = 7.540 Å, b = 10.463 Å, c = 8.542 Å, β = 122.52 °
Li ×4 at 0.7129 0.5649 0.6437; neighbours 5 F at 1.91–2.10 Å
Li ×4 at 0.1614 0.2272 0.0706; neighbours 5 F at 1.81–2.33 Å
Li ×4 at 0.3824 0.9084 0.1785; neighbours 5 F at 1.87–2.11 Å
Mn ×4 at 0.8212 0.2750 0.6782; neighbours 6 F at 2.00–2.21 Å
Mn ×4 at 0.7247 0.9235 0.5984; neighbours 6 F at 2.04–2.24 Å
F ×4 at 0.9591 0.4596 0.7700; neighbours 1 Li at 1.92 Å, 2 Mn at 2.05–2.13 Å
F ×4 at 0.3193 0.3801 0.1535; neighbours 3 Li at 1.89–1.96 Å, 1 Mn at 2.04 Å
F ×4 at 0.8532 0.7316 0.6682; neighbours 3 Li at 1.98–2.33 Å, 2 Mn at 2.12–2.17 Å
F ×4 at 0.1452 0.7782 0.0630; neighbours 2 Li at 1.95–2.03 Å, 2 Mn at 2.16–2.21 Å
F ×4 at 0.3786 0.8868 0.4219; neighbours 3 Mn at 2.11–2.24 Å, 1 Li at 2.11 Å
F ×4 at 0.2886 0.0754 0.1679; neighbours 2 Li at 1.81–1.87 Å, 1 Mn at 2.05 Å
F ×4 at 0.5756 0.3893 0.5166; neighbours 3 Li at 1.87–2.10 Å, 1 Mn at 2.00 Å
Volume 142.0 Å³ per formula unit, formation energy -36.37 eV per formula unit

### Li2MnF6
Space group P-3m1 (No. 164), 27 atoms in the conventional cell
Cell: a = 8.415 Å, c = 4.352 Å
Li ×6 at 0.3432 0.3432 0.0000; neighbours 6 F at 1.95–2.07 Å
Mn ×2 at 0.6667 0.3333 0.5085; neighbours 6 F at 1.80–1.82 Å
Mn ×1 at 0.0000 0.0000 0.0000; neighbours 6 F at 1.80 Å
F ×6 at 0.7902 0.8951 0.2185; neighbours 1 Mn at 1.80 Å, 2 Li at 1.98 Å
F ×6 at 0.2321 0.7679 0.7271; neighbours 1 Mn at 1.80 Å, 2 Li at 2.07 Å
F ×6 at 0.4354 0.5646 0.2512; neighbours 1 Mn at 1.82 Å, 2 Li at 1.95 Å
Volume 89.0 Å³ per formula unit, formation energy -25.11 eV per formula unit
Same arrangement of atoms: Na2UBr6, Na2UCl6, Na2GeF6

### LiMnF3
Space group P4_2/n (No. 86), 40 atoms in the conventional cell, origin choice 2
Cell: a = 8.651 Å, c = 6.071 Å
Li ×8 at 0.1939 0.0993 0.9068; neighbours 5 F at 1.86–2.01 Å
Mn ×8 at 0.7736 0.0578 0.6513; neighbours 6 F at 2.04–2.33 Å
F ×8 at 0.0683 0.0751 0.1838; neighbours 1 Li at 2.01 Å, 2 Mn at 2.04 Å
F ×8 at 0.1973 0.0971 0.6010; neighbours 3 Li at 1.86–2.00 Å, 1 Mn at 2.05 Å
F ×8 at 0.7489 0.1086 0.0239; neighbours 1 Li at 1.91 Å, 3 Mn at 2.09–2.33 Å
Volume 56.8 Å³ per formula unit, formation energy -14.95 eV per formula unit
Same arrangement of atoms: LiFeF3

### Li4Mn3F10
Space group P-1 (No. 2), 34 atoms in the conventional cell
Cell: a = 5.018 Å, b = 8.496 Å, c = 9.335 Å, α = 98.78 °, β = 100.92 °, γ = 104.10 °
Li ×2 at 0.3112 0.3592 0.8896; neighbours 5 F at 1.88–2.05 Å
Li ×2 at 0.9424 0.9417 0.3563; neighbours 4 F at 1.83–2.03 Å
Li ×2 at 0.4002 0.8461 0.3812; neighbours 6 F at 1.83–2.29 Å
Li ×2 at 0.1914 0.3974 0.5722; neighbours 5 F at 1.84–2.25 Å
Mn ×2 at 0.4294 0.7727 0.6738; neighbours 6 F at 2.02–2.23 Å
Mn ×2 at 0.8884 0.5439 0.8192; neighbours 6 F at 2.04–2.27 Å
Mn ×2 at 0.2980 0.8648 0.0766; neighbours 6 F at 2.04–2.41 Å
F ×2 at 0.2228 0.9209 0.5351; neighbours 4 Li at 1.87–2.29 Å, 1 Mn at 2.23 Å
F ×2 at 0.7287 0.4238 0.9996; neighbours 2 Li at 2.05 Å, 3 Mn at 2.24–2.41 Å
F ×2 at 0.6224 0.1095 0.1257; neighbours 3 Mn at 2.04–2.23 Å
F ×2 at 0.1170 0.2490 0.0243; neighbours 1 Li at 1.95 Å, 2 Mn at 2.04–2.12 Å
F ×2 at 0.9637 0.3235 0.7329; neighbours 3 Li at 1.98–2.13 Å, 1 Mn at 2.07 Å
F ×2 at 0.5727 0.7209 0.4892; neighbours 2 Li at 1.83–1.84 Å, 1 Mn at 2.02 Å
F ×2 at 0.0158 0.6126 0.6288; neighbours 2 Li at 1.94–2.25 Å, 2 Mn at 2.11 Å
F ×2 at 0.4846 0.5480 0.7339; neighbours 1 Li at 1.93 Å, 2 Mn at 2.04–2.14 Å
F ×2 at 0.2276 0.0042 0.2619; neighbours 2 Li at 1.83–2.11 Å, 2 Mn at 2.08–2.14 Å
F ×2 at 0.3995 0.1867 0.7730; neighbours 3 Li at 1.87–1.93 Å, 1 Mn at 2.04 Å
Volume 185.3 Å³ per formula unit, formation energy -51.36 eV per formula unit

### Li3MnF7
Space group P1 (No. 1), 22 atoms in the conventional cell
Cell: a = 4.943 Å, b = 6.688 Å, c = 8.157 Å, α = 102.95 °, β = 105.20 °, γ = 99.93 °
Li ×1 at 0.3879 0.9733 0.2475; neighbours 4 F at 1.81–1.88 Å
Li ×1 at 0.5287 0.5534 0.3239; neighbours 5 F at 1.88–2.08 Å
Li ×1 at 0.1357 0.7089 0.4556; neighbours 5 F at 1.84–2.12 Å
Li ×1 at 0.4604 0.4462 0.6587; neighbours 6 F at 1.76–2.31 Å
Li ×1 at 0.6237 0.9832 0.6532; neighbours 4 F at 1.76–1.98 Å
Li ×1 at 0.3041 0.2272 0.8675; neighbours 5 F at 1.86–2.19 Å
Mn ×1 at 0.9360 0.2896 0.2105; neighbours 6 F at 1.75–1.85 Å
Mn ×1 at 0.0725 0.7081 0.8035; neighbours 6 F at 1.75–1.84 Å
F ×1 at 0.3226 0.8053 0.0186; neighbours 1 Mn at 1.76 Å, 1 Li at 1.86 Å
F ×1 at 0.0298 0.0459 0.2114; neighbours 1 Mn at 1.77 Å, 1 Li at 1.88 Å
F ×1 at 0.2081 0.3658 0.1097; neighbours 1 Mn at 1.81 Å, 2 Li at 2.00–2.19 Å
F ×1 at 0.8489 0.5496 0.2351; neighbours 1 Mn at 1.84 Å, 2 Li at 1.91 Å
F ×1 at 0.4583 0.8197 0.4029; neighbours 4 Li at 1.81–1.96 Å
F ×1 at 0.6774 0.2270 0.3220; neighbours 1 Mn at 1.80 Å, 1 Li at 1.88 Å
F ×1 at 0.2278 0.4258 0.4223; neighbours 1 Mn at 1.85 Å, 3 Li at 1.93–2.02 Å
F ×1 at 0.8220 0.6150 0.5757; neighbours 1 Mn at 1.84 Å, 3 Li at 2.08–2.28 Å
F ×1 at 0.3528 0.7737 0.7004; neighbours 1 Mn at 1.84 Å, 3 Li at 1.91–2.31 Å
F ×1 at 0.4392 0.1855 0.6735; neighbours 3 Li at 1.76–1.86 Å
F ×1 at 0.1533 0.4536 0.7791; neighbours 1 Mn at 1.79 Å, 2 Li at 1.99–2.01 Å
F ×1 at 0.7812 0.6241 0.8767; neighbours 1 Mn at 1.75 Å, 1 Li at 2.00 Å
F ×1 at 0.9982 0.9678 0.8074; neighbours 1 Mn at 1.83 Å, 2 Li at 1.96–1.98 Å
F ×1 at 0.6641 0.1838 0.0053; neighbours 1 Mn at 1.75 Å, 1 Li at 1.95 Å
Volume 122.9 Å³ per formula unit, formation energy -31.10 eV per formula unit

### LiMn2F5
Space group Cmcm (No. 63), 32 atoms in the conventional cell
Cell: a = 4.040 Å, b = 10.314 Å, c = 10.261 Å
Li ×4 at 0.5000 0.1748 0.2500; neighbours 6 F at 1.86–2.33 Å
Mn ×8 at 0.5000 0.1399 0.5698; neighbours 6 F at 2.05–2.24 Å
F ×8 at 0.5000 0.3087 0.4332; neighbours 3 Mn at 2.09–2.24 Å, 1 Li at 2.33 Å
F ×8 at 0.5000 0.0531 0.1162; neighbours 1 Li at 1.86 Å, 2 Mn at 2.05–2.11 Å
F ×4 at 0.5000 0.2373 0.7500; neighbours 2 Mn at 2.10 Å, 2 Li at 2.21 Å
Volume 106.9 Å³ per formula unit, formation energy -23.92 eV per formula unit